Mixtures of solids and their lowest-energy products at 0 K (calculated)

2 GeS + Zr -> 2 Ge + ZrS2
Formation energies (kcal/mol): GeS -14.1; Zr 0.0; Ge 0.0; ZrS2 -120.6.
ΔE = 2×(0.0) + 1×(-120.6) − 2×(-14.1) − 1×(0.0) ≈ -92 ± 4 kcal/mol

InI3 + ScI3: no products of lower energy found

AsF3 + TlF3 -> TlAsF6
Formation energies (kcal/mol): AsF3 -207.7; TlF3 -175.5; TlAsF6 -421.6.
ΔE = 1×(-421.6) − 1×(-207.7) − 1×(-175.5) ≈ -38 ± 1.3 kcal/mol

Pm2S3 + Pr2S3: no products of lower energy found

InF3 + ZnF2: no products of lower energy found

CsBr + Cr: no products of lower energy found

GdCl3 + 3 Na -> Gd + 3 NaCl
Formation energies (kcal/mol): GdCl3 -242.8; Na 0.0; Gd 0.0; NaCl -98.7.
ΔE = 1×(0.0) + 3×(-98.7) − 1×(-242.8) − 3×(0.0) ≈ -53 ± 3 kcal/mol

27 IrTe2 + 10 Tl2Te3 -> 9 Ir3Te8 + 4 Tl5Te3
Formation energies (kcal/mol): IrTe2 -22.55; Tl2Te3 -19.41; Ir3Te8 -75.37; Tl5Te3 -48.10.
ΔE = 9×(-75.37) + 4×(-48.10) − 27×(-22.55) − 10×(-19.41) ≈ -68 ± 30 kcal/mol

3 Re2O7 + 14 Ac -> 6 Re + 7 Ac2O3
Formation energies (kcal/mol): Re2O7 -307.55; Ac 0.00; Re 0.00; Ac2O3 -421.94.
ΔE = 6×(0.00) + 7×(-421.94) − 3×(-307.55) − 14×(0.00) ≈ -2031 ± 18 kcal/mol

TiTe2 + Nd2Te3: no products of lower energy found